Mixtures of solids and their lowest-energy products at 0 K (calculated)

PbI2 + Sm -> Pb + SmI2
Formation energies (kJ/mol): PbI2 -175; Sm 0; Pb 0; SmI2 -534.
ΔE = 1×(0) + 1×(-534) − 1×(-175) − 1×(0) = -359 ± 8 kJ/mol

3 HgI2 + 2 Dy -> 3 Hg + 2 DyI3
Formation energies (kJ/mol): HgI2 -105.03; Dy 0.00; Hg 0.00; DyI3 -583.78.
ΔE = 3×(0.00) + 2×(-583.78) − 3×(-105.03) − 2×(0.00) ≈ -852 ± 20 kJ/mol